# Crystal structures (calculated, ±0.05 eV per atom)

CeNdAl2O6
Space group Imm2 (No. 44), 20 atoms in the conventional cell
Cell: a = 5.286 Å, b = 7.461 Å, c = 5.322 Å
Ce ×2 at 0.5000 0.0000 0.9985
Nd ×2 at 0.0000 0.0000 0.5033
Al ×4 at 0.5000 0.2499 0.5000
O ×8 at 0.7483 0.2782 0.2482
O ×2 at 0.0000 0.0000 0.0563
O ×2 at 0.5000 0.0000 0.4489
Volume 104.9 Å³ per formula unit, formation energy -37.26 eV per formula unit

---

CeNiAl
Space group P-62m (No. 189), 9 atoms in the conventional cell
Cell: a = 7.012 Å, c = 4.000 Å
Ce ×3 at 0.0000 0.5773 0.5000
Al ×3 at 0.2290 0.0000 0.0000
Ni ×2 at 0.3333 0.6667 0.0000
Ni ×1 at 0.0000 0.0000 0.5000
Volume 56.8 Å³ per formula unit, formation energy -1.80 eV per formula unit

---

CeNi4Al
Space group P-6m2 (No. 187), 6 atoms in the conventional cell
Cell: a = 5.112 Å, c = 3.872 Å
Ce ×1 at 0.0000 0.0000 0.0000
Al ×1 at 0.3333 0.6667 0.0000
Ni ×1 at 0.6667 0.3333 0.0000
Ni ×3 at 0.9956 0.4978 0.5000
Volume 87.6 Å³ per formula unit, formation energy -2.67 eV per formula unit

---

Ce4Ni6Al23
Space group C2/m (No. 12), 66 atoms in the conventional cell
Cell: a = 15.997 Å, b = 4.110 Å, c = 18.299 Å, β = 113.17 °
Ce ×4 at 0.2647 0.0000 0.7180
Ce ×4 at 0.9299 0.5000 0.0929
Al ×4 at 0.1429 0.0000 0.3585
Al ×4 at 0.0685 0.5000 0.4398
Al ×4 at 0.0818 0.0000 0.1873
Al ×4 at 0.0312 0.5000 0.2822
Al ×4 at 0.2553 0.0000 0.5453
Al ×4 at 0.2963 0.5000 0.9786
Al ×4 at 0.0897 0.0000 0.7783
Al ×4 at 0.6236 0.0000 0.0959
Al ×4 at 0.1078 0.5000 0.6594
Al ×4 at 0.7768 0.5000 0.1763
Al ×2 at 0.5000 0.5000 0.0000
Al ×4 at 0.9099 0.0000 0.4528
Ni ×4 at 0.0077 0.0000 0.6331
Ni ×4 at 0.7731 0.0000 0.1027
Ni ×4 at 0.8096 0.5000 0.4336
Volume 553.0 Å³ per formula unit, formation energy -18.04 eV per formula unit

---

CeNi2Al5
Space group Immm (No. 71), 16 atoms in the conventional cell
Cell: a = 3.959 Å, b = 7.014 Å, c = 9.516 Å
Ce ×2 at 0.0000 0.0000 0.0000
Al ×2 at 0.0000 0.5000 0.0000
Al ×8 at 0.5000 0.3100 0.8423
Ni ×4 at 0.0000 0.5000 0.2399
Volume 132.1 Å³ per formula unit, formation energy -5.02 eV per formula unit

---

CeNiAl2
Space group Cmcm (No. 63), 16 atoms in the conventional cell
Cell: a = 4.069 Å, b = 10.669 Å, c = 6.859 Å
Ce ×4 at 0.5000 0.4454 0.2500
Al ×8 at 0.5000 0.1659 0.0560
Ni ×4 at 0.0000 0.2174 0.2500
Volume 74.4 Å³ per formula unit, formation energy -2.47 eV per formula unit

---

CeNi2Al3
Space group P6/mmm (No. 191), 6 atoms in the conventional cell
Cell: a = 5.292 Å, c = 4.031 Å
Ce ×1 at 0.0000 0.0000 0.0000
Al ×3 at 0.5000 0.0000 0.5000
Ni ×2 at 0.6667 0.3333 0.0000
Volume 97.7 Å³ per formula unit, formation energy -3.91 eV per formula unit

---

CeAlO3
Space group R-3c (No. 167), 30 atoms in the conventional cell
Cell: a = 5.320 Å, c = 12.949 Å
Ce ×6 at 0.6667 0.3333 0.5833
Al ×6 at 0.6667 0.3333 0.3333
O ×18 at 0.5384 0.5384 0.2500
Volume 52.9 Å³ per formula unit, formation energy -18.67 eV per formula unit

# Crystal structures (±0.03 eV/atom)

Ce4Al2O9
Space group P2_1/c (No. 14), 60 atoms in the conventional cell
Cell: a = 7.810 Å, b = 10.924 Å, c = 11.337 Å, β = 109.62 °
Ce ×4 at 0.5242 0.4024 0.7900
Ce ×4 at 0.0270 0.4169 0.8106
Ce ×4 at 0.3335 0.3743 0.4269
Ce ×4 at 0.8363 0.3753 0.4160
Al ×4 at 0.2256 0.3066 0.1298
Al ×4 at 0.6509 0.3088 0.1210
O ×4 at 0.7811 0.2817 0.7476
O ×4 at 0.2315 0.2805 0.7623
O ×4 at 0.2204 0.4595 0.1724
O ×4 at 0.0823 0.2666 0.9811
O ×4 at 0.4352 0.2602 0.1194
O ×4 at 0.6383 0.2712 0.9686
O ×4 at 0.7026 0.4596 0.1740
O ×4 at 0.0753 0.5013 0.3941
O ×4 at 0.5698 0.4919 0.3979
Volume 227.8 Å³ per formula unit, formation energy -3.715 eV/atom

---

Ce3AlO
Space group Pm-3m (No. 221), 5 atoms in the conventional cell
Cell: a = 4.913 Å
Ce ×3 at 0.0000 0.5000 0.5000
Al ×1 at 0.0000 0.0000 0.0000
O ×1 at 0.5000 0.5000 0.5000
Volume 118.6 Å³ per formula unit, formation energy -1.451 eV/atom
Same arrangement of atoms: HgMn3N, Dy3SnC, ZnMn3N, Gd3AlC

---

CeAl8O16
Space group P1 (No. 1), 25 atoms in the conventional cell
Cell: a = 3.133 Å, b = 3.647 Å, c = 23.383 Å, α = 90.69 °, β = 90.34 °, γ = 92.05 °
Ce ×1 at 0.8144 0.2285 0.3198
Al ×1 at 0.3098 0.6771 0.0071
Al ×1 at 0.8224 0.9842 0.1156
Al ×1 at 0.3213 0.7163 0.2183
Al ×1 at 0.8446 0.7362 0.5366
Al ×1 at 0.5755 0.0812 0.6267
Al ×1 at 0.3171 0.7366 0.4186
Al ×1 at 0.7451 0.2190 0.7574
Al ×1 at 0.7728 0.3366 0.8859
O ×1 at 0.8152 0.7144 0.0508
O ×1 at 0.3065 0.7285 0.3018
O ×1 at 0.6988 0.2603 0.5565
O ×1 at 0.5969 0.3434 0.6882
O ×1 at 0.7662 0.4905 0.8177
O ×1 at 0.7882 0.6187 0.9494
O ×1 at 0.8210 0.7323 0.1829
O ×1 at 0.8154 0.7337 0.3860
O ×1 at 0.0718 0.8326 0.6120
O ×1 at 0.2341 0.9795 0.7502
O ×1 at 0.2629 0.1026 0.8948
O ×1 at 0.3142 0.1771 0.9891
O ×1 at 0.3302 0.1818 0.1168
O ×1 at 0.3314 0.2251 0.2411
O ×1 at 0.3198 0.7417 0.4938
O ×1 at 0.3172 0.2346 0.3954
Volume 266.9 Å³ per formula unit, formation energy -2.727 eV/atom

---

CeAlO2
Space group P4/mmm (No. 123), 4 atoms in the conventional cell
Cell: a = 3.778 Å, c = 3.559 Å
Ce ×1 at 0.5000 0.5000 0.5000
Al ×1 at 0.0000 0.0000 0.0000
O ×2 at 0.5000 0.0000 0.0000
Volume 50.8 Å³ per formula unit, formation energy -2.921 eV/atom
Same arrangement of atoms: BaCuO2, CaPdH2, BaCuS2